## Crystal structure (computed, machine-learned potential, ±5 kJ/mol per atom)

CsIn3H6Se6O20
Space group Pnma (No. 62), 144 atoms in the conventional cell
Cell: a = 16.466 Å, b = 13.118 Å, c = 9.559 Å
Cs ×4 at 0.2863 0.7500 0.4962; neighbours 12 O at 3.08–3.73 Å
In ×4 at 0.0536 0.7500 0.9356; neighbours 6 O at 2.09–2.21 Å
In ×8 at 0.1225 0.4996 0.3196; neighbours 6 O at 2.11–2.20 Å
H ×8 at 0.4775 0.5965 0.4042; neighbours 1 O at 0.98 Å
H ×8 at 0.3095 0.5394 0.3016; neighbours 1 O at 1.00 Å
H ×8 at 0.4335 0.5929 0.5503; neighbours 1 O at 0.97 Å
Se ×8 at 0.2082 0.5945 0.0074; neighbours 3 O at 1.69–1.71 Å
Se ×4 at 0.0730 0.7500 0.3124; neighbours 3 O at 1.69 Å
Se ×4 at 0.4235 0.7500 0.8439; neighbours 3 O at 1.69 Å
Se ×8 at 0.0847 0.5061 0.6597; neighbours 3 O at 1.68–1.75 Å
O ×8 at 0.1379 0.6316 0.8889; neighbours 1 Se at 1.69 Å, 1 In at 2.13 Å
O ×8 at 0.3453 0.5775 0.2350; neighbours 1 H at 1.00 Å, 1 Se at 1.75 Å, 1 Cs at 3.51 Å
O ×8 at 0.3780 0.8456 0.7546; neighbours 1 Se at 1.69 Å, 1 In at 2.11 Å, 1 Cs at 3.15 Å
O ×8 at 0.4981 0.5294 0.2522; neighbours 1 Se at 1.69 Å, 1 In at 2.20 Å
O ×4 at 0.1029 0.7500 0.1425; neighbours 1 Se at 1.70 Å, 1 In at 2.14 Å
O ×8 at 0.1301 0.8460 0.3783; neighbours 1 Se at 1.69 Å, 1 In at 2.11 Å, 1 Cs at 3.08 Å
O ×8 at 0.4268 0.5600 0.0108; neighbours 1 Se at 1.68 Å, 1 In at 2.15 Å
O ×8 at 0.4642 0.6369 0.4879; neighbours 2 H at 0.97 Å, 1 In at 2.21 Å, 1 Cs at 3.28 Å
O ×8 at 0.2568 0.5061 0.9066; neighbours 1 Se at 1.71 Å, 1 In at 2.16 Å, 1 Cs at 3.54 Å
O ×8 at 0.1539 0.5121 0.1053; neighbours 1 Se at 1.69 Å, 1 In at 2.12 Å, 1 Cs at 3.73 Å
O ×4 at 0.0180 0.7500 0.7260; neighbours 1 Se at 1.69 Å, 1 In at 2.09 Å
Volume 516.2 Å³ per formula unit, formation energy -4416 kJ/mol